# Crystal structures (computed, ±0.03 eV per atom)

AgCoO3
Space group R-3 (No. 148), 30 atoms in the conventional cell
Cell: a = 4.952 Å, c = 15.083 Å
Co ×6 at 0.3333 0.6667 0.5042
Ag ×6 at 0.0000 0.0000 0.6379
O ×18 at 0.6165 0.0085 0.5692
Volume 53.4 Å³ per formula unit, formation energy -2.76 eV per formula unit
Same arrangement of atoms: NaFeO3, CdGeO3, AgZnF3, TlMnO3

PbMnS2O8
Space group P4_32_12 (No. 96), 48 atoms in the conventional cell
Cell: a = 6.721 Å, c = 13.713 Å
Mn ×4 at 0.3349 0.6651 0.2500
Pb ×4 at 0.7510 0.2490 0.2500
S ×8 at 0.6739 0.2540 0.5069
O ×8 at 0.8400 0.1097 0.5146
O ×8 at 0.6695 0.3797 0.5946
O ×8 at 0.4892 0.1392 0.4949
O ×8 at 0.7097 0.3843 0.4224
Volume 154.8 Å³ per formula unit, formation energy -21.00 eV per formula unit

Fe2OF3
Space group Cmcm (No. 63), 24 atoms in the conventional cell
Cell: a = 6.803 Å, b = 6.541 Å, c = 6.108 Å
Fe ×4 at 0.5000 0.9659 0.7500
Fe ×4 at 0.5000 0.5000 0.0000
O ×4 at 0.5000 0.3272 0.2500
F ×8 at 0.7937 0.5000 0.0000
F ×4 at 0.5000 0.2846 0.7500
Volume 67.9 Å³ per formula unit, formation energy -13.44 eV per formula unit